# Crystal structures (calculated, ±0.05 eV/atom)

HoP5O14
Space group Pnma (No. 62), 80 atoms in the conventional cell
Cell: a = 8.664 Å, b = 12.695 Å, c = 8.898 Å
Ho ×4 at 0.5192 0.2500 0.0577
P ×8 at 0.2570 0.0672 0.2263
P ×8 at 0.0092 0.9173 0.2016
P ×4 at 0.9294 0.2500 0.0081
O ×8 at 0.3255 0.1274 0.1021
O ×8 at 0.1558 0.1159 0.3397
O ×8 at 0.3887 0.0068 0.3200
O ×8 at 0.1664 0.9686 0.1554
O ×4 at 0.0394 0.7500 0.8299
O ×4 at 0.2276 0.7500 0.0569
O ×8 at 0.9735 0.6533 0.0628
O ×8 at 0.0062 0.6365 0.3463
Volume 244.7 Å³ per formula unit, formation energy -2.667 eV/atom

RbS
Space group Pm-3m (No. 221), 2 atoms in the conventional cell
Cell: a = 3.919 Å
Rb ×1 at 0.0000 0.0000 0.0000
S ×1 at 0.5000 0.5000 0.5000
Volume 60.2 Å³ per formula unit, formation energy -0.542 eV/atom
Same arrangement of atoms: SbTe, CsBr, CeSe, AgBr

TlGaS2
Space group C2/c (No. 15), 64 atoms in the conventional cell
Cell: a = 10.257 Å, b = 10.258 Å, c = 15.081 Å, β = 99.87 °
Tl ×8 at 0.7841 0.0611 0.3838
Tl ×8 at 0.5371 0.1885 0.8900
Ga ×8 at 0.6023 0.8114 0.6628
Ga ×8 at 0.1457 0.0639 0.8386
S ×8 at 0.5439 0.3129 0.4313
S ×8 at 0.7420 0.1882 0.7484
S ×8 at 0.2940 0.9360 0.9288
S ×4 at 0.5000 0.5697 0.2500
S ×4 at 0.5000 0.9457 0.7500
Volume 97.7 Å³ per formula unit, formation energy -0.744 eV/atom

EuSi
Space group Cmcm (No. 63), 8 atoms in the conventional cell
Cell: a = 4.616 Å, b = 11.128 Å, c = 3.950 Å
Eu ×4 at 0.0000 0.8588 0.2500
Si ×4 at 0.0000 0.5650 0.2500
Volume 50.7 Å³ per formula unit, formation energy -0.601 eV/atom

RbK2MgGdV2O8
Space group P1 (No. 1), 15 atoms in the conventional cell
Cell: a = 5.632 Å, b = 5.997 Å, c = 7.839 Å, α = 76.13 °, β = 75.02 °, γ = 62.20 °
K ×1 at 0.7372 0.6677 0.8418
K ×1 at 0.3172 0.2677 0.1196
Rb ×1 at 0.1767 0.0642 0.5318
Gd ×1 at 0.0131 0.9856 0.9877
Mg ×1 at 0.9752 0.6890 0.3745
V ×1 at 0.5752 0.5734 0.2984
V ×1 at 0.4287 0.3933 0.7037
O ×1 at 0.7748 0.7751 0.1769
O ×1 at 0.2476 0.8203 0.2185
O ×1 at 0.7443 0.3202 0.1814
O ×1 at 0.2622 0.6643 0.8250
O ×1 at 0.7183 0.1554 0.7842
O ×1 at 0.2062 0.2327 0.8256
O ×1 at 0.3064 0.4685 0.4838
O ×1 at 0.6939 0.5685 0.5053
Volume 224.0 Å³ per formula unit, formation energy -2.559 eV/atom

Pd2Si
Space group P-62m (No. 189), 9 atoms in the conventional cell
Cell: a = 6.438 Å, c = 3.454 Å
Si ×2 at 0.3333 0.6667 0.0000
Si ×1 at 0.0000 0.0000 0.5000
Pd ×3 at 0.3946 0.0000 0.5000
Pd ×3 at 0.0000 0.7354 0.0000
Volume 41.3 Å³ per formula unit, formation energy -0.722 eV/atom
Same arrangement of atoms: Mn2P, Ti2P


# Crystal structures (±0.03 eV/atom)

PbXe3P2F18
Space group C2/m (No. 12), 96 atoms in the conventional cell
Cell: a = 12.211 Å, b = 11.921 Å, c = 10.813 Å, β = 99.18 °
P ×4 at 0.6984 0.5000 0.0953
P ×4 at 0.7500 0.7500 0.5000
Pb ×4 at 0.7867 0.5000 0.7776
Xe ×8 at 0.0590 0.2630 0.8378
Xe ×2 at 0.0000 0.5000 0.5000
Xe ×2 at 0.5000 0.5000 0.5000
F ×8 at 0.2349 0.3749 0.4380
F ×8 at 0.3001 0.3660 0.9084
F ×8 at 0.6922 0.3250 0.8123
F ×8 at 0.8262 0.8008 0.6199
F ×8 at 0.8579 0.2692 0.4356
F ×4 at 0.8040 0.5000 0.0136
F ×4 at 0.0354 0.5000 0.3248
F ×4 at 0.3837 0.5000 0.0370
F ×4 at 0.5984 0.5000 0.1714
F ×4 at 0.7880 0.5000 0.2196
F ×4 at 0.5845 0.5000 0.6746
F ×8 at 0.0731 0.3544 0.1312
Volume 388.5 Å³ per formula unit, formation energy -1.930 eV/atom

CaCo4Pr3O12
Space group Pm (No. 6), 20 atoms in the conventional cell
Cell: a = 5.263 Å, b = 7.463 Å, c = 5.339 Å, β = 90.21 °
Ca ×1 at 0.4891 0.5000 0.5507
Pr ×1 at 0.0120 0.5000 0.0541
Pr ×1 at 0.5084 0.0000 0.4547
Pr ×1 at 0.9914 0.0000 0.9544
Co ×2 at 0.9994 0.2544 0.5009
Co ×2 at 0.5007 0.7456 0.9985
O ×1 at 0.5881 0.5000 0.9811
O ×1 at 0.9153 0.5000 0.4763
O ×1 at 0.4275 0.0000 0.0094
O ×1 at 0.0736 0.0000 0.5082
O ×2 at 0.2924 0.2951 0.2906
O ×2 at 0.2001 0.7085 0.7979
O ×2 at 0.7101 0.7923 0.7107
O ×2 at 0.7946 0.2126 0.2068
Volume 209.7 Å³ per formula unit, formation energy -2.415 eV/atom

Cs2InAsBr6
Space group Fm-3m (No. 225), 40 atoms in the conventional cell
Cell: a = 11.168 Å
Cs ×8 at 0.2500 0.2500 0.7500
In ×4 at 0.5000 0.0000 0.0000
As ×4 at 0.5000 0.5000 0.0000
Br ×24 at 0.2370 0.0000 0.0000
Volume 348.2 Å³ per formula unit, formation energy -1.192 eV/atom

La3CBr5
Space group C2/c (No. 15), 72 atoms in the conventional cell
Cell: a = 14.159 Å, b = 10.826 Å, c = 14.505 Å, β = 106.71 °
La ×8 at 0.1390 0.4766 0.9062
La ×8 at 0.3513 0.6388 0.8244
La ×8 at 0.1511 0.1667 0.4122
C ×8 at 0.7539 0.3586 0.0791
Br ×4 at 0.0000 0.9771 0.7500
Br ×8 at 0.2597 0.6226 0.2714
Br ×4 at 0.0000 0.3586 0.2500
Br ×8 at 0.2724 0.3894 0.0939
Br ×8 at 0.0379 0.3399 0.5179
Br ×4 at 0.0000 0.6969 0.2500
Br ×4 at 0.5000 0.5000 0.5000
Volume 266.2 Å³ per formula unit, formation energy -1.847 eV/atom